# Crystal structures (computed, ±0.05 eV/atom)

Dy2ZnTl
Space group Fm-3m (No. 225), 16 atoms in the conventional cell
Cell: a = 7.316 Å
Dy ×8 at 0.2500 0.2500 0.2500
Tl ×4 at 0.0000 0.0000 0.0000
Zn ×4 at 0.0000 0.5000 0.0000
Volume 97.9 Å³ per formula unit, formation energy -0.437 eV/atom

Bi2Ta6O19
Space group Ama2 (No. 40), 108 atoms in the conventional cell
Cell: a = 20.137 Å, b = 6.366 Å, c = 10.599 Å
Ta ×8 at 0.1566 0.1846 0.1830
Ta ×8 at 0.8435 0.8131 0.8171
Ta ×8 at 0.1571 0.6590 0.0004
Bi ×4 at 0.0000 0.5000 0.1653
Bi ×4 at 0.0000 0.5000 0.8302
O ×8 at 0.0568 0.6730 0.7023
O ×8 at 0.9427 0.7724 0.8097
O ×8 at 0.0571 0.6057 0.9846
O ×8 at 0.1380 0.4995 0.1631
O ×8 at 0.8398 0.4998 0.8367
O ×8 at 0.6552 0.6247 0.6295
O ×8 at 0.3461 0.3737 0.3695
O ×8 at 0.6566 0.7784 0.9999
O ×4 at 0.2500 0.2214 0.1952
O ×4 at 0.7500 0.3219 0.2915
O ×4 at 0.2500 0.6074 0.0140
Volume 339.7 Å³ per formula unit, formation energy -2.623 eV/atom

CuAuF5
Space group P-1 (No. 2), 7 atoms in the conventional cell
Cell: a = 3.722 Å, b = 4.903 Å, c = 5.500 Å, α = 88.68 °, β = 81.65 °, γ = 71.27 °
Cu ×1 at 0.0000 0.5000 0.5000
Au ×1 at 0.0000 0.0000 0.0000
F ×1 at 0.5000 0.5000 0.5000
F ×2 at 0.8629 0.8718 0.3213
F ×2 at 0.1949 0.2675 0.1417
Volume 94.0 Å³ per formula unit, formation energy -1.370 eV/atom

RbEu3F10
Space group Fm-3m (No. 225), 112 atoms in the conventional cell
Cell: a = 11.791 Å
Rb ×8 at 0.7500 0.2500 0.7500
Eu ×24 at 0.0000 0.0000 0.7398
F ×32 at 0.6111 0.3889 0.6111
F ×48 at 0.1659 0.3341 0.5000
Volume 204.9 Å³ per formula unit, formation energy -4.011 eV/atom

Na10Ga6Sn3
Space group P4_2/mnm (No. 136), 76 atoms in the conventional cell
Cell: a = 14.436 Å, c = 8.910 Å
Na ×16 at 0.2770 0.0061 0.3079
Na ×4 at 0.0903 0.0903 0.5000
Na ×8 at 0.3159 0.1333 0.0000
Na ×8 at 0.2361 0.7639 0.1844
Na ×4 at 0.5000 0.0000 0.2500
Ga ×8 at 0.5654 0.5654 0.2593
Ga ×8 at 0.1105 0.1105 0.1513
Ga ×8 at 0.4577 0.3243 0.5000
Sn ×8 at 0.8590 0.5852 0.5000
Sn ×4 at 0.6416 0.6416 0.0000
Volume 464.2 Å³ per formula unit, formation energy -0.219 eV/atom

TbFe2Al10
Space group Cmcm (No. 63), 52 atoms in the conventional cell
Cell: a = 8.891 Å, b = 10.107 Å, c = 8.962 Å
Tb ×4 at 0.5000 0.6257 0.2500
Al ×8 at 0.2744 0.8606 0.2500
Al ×8 at 0.6512 0.1290 0.2500
Al ×8 at 0.5000 0.6573 0.9027
Al ×8 at 0.5000 0.8744 0.4519
Al ×8 at 0.7729 0.0000 0.5000
Fe ×8 at 0.7500 0.2500 0.5000
Volume 201.3 Å³ per formula unit, formation energy -0.345 eV/atom

Na6Ga4Sn4Si5S7O48
Space group P1 (No. 1), 222 atoms in the conventional cell
Cell: a = 8.610 Å, b = 14.792 Å, c = 22.111 Å, α = 91.16 °, β = 90.72 °, γ = 90.14 °
Na: neighbours 5 to 9 O at 2.19–3.04 Å
Ga: neighbours 4 to 6 O at 1.74–2.33 Å
Si: neighbours 4 O at 1.57–1.66 Å
Sn: neighbours 6 O at 1.91–2.34 Å
S: neighbours 4 O at 1.42–1.51 Å
O: neighbours 0 to 1 S at 1.42–1.51 Å, 0 to 1 Ga at 1.74–2.33 Å, 0 to 2 Na at 2.19–3.04 Å, 0 to 1 Sn at 1.91–2.34 Å, 0 to 1 Si at 1.57–1.66 Å
Volume 938.4 Å³ per formula unit, formation energy -2.094 eV/atom

RbMg6HfO7
Space group P4mm (No. 99), 15 atoms in the conventional cell
Cell: a = 4.070 Å, c = 12.945 Å
Rb ×1 at 0.0000 0.0000 0.0933
Hf ×1 at 0.5000 0.5000 0.9391
Mg ×1 at 0.0000 0.0000 0.5582
Mg ×1 at 0.5000 0.5000 0.5643
Mg ×2 at 0.0000 0.5000 0.3690
Mg ×2 at 0.0000 0.5000 0.7498
O ×1 at 0.0000 0.0000 0.7067
O ×1 at 0.5000 0.5000 0.0843
O ×1 at 0.5000 0.5000 0.7179
O ×2 at 0.0000 0.5000 0.9006
O ×2 at 0.0000 0.5000 0.5234
Volume 214.4 Å³ per formula unit, formation energy -2.544 eV/atom


# Crystal structures (±1.2 kcal/mol per atom)

### Cu10Bi25O48
Space group P4 (No. 75), 83 atoms in the conventional cell
Cell: a = 8.484 Å, c = 17.536 Å
Cu ×1; neighbours 4 O at 1.96 Å
Cu ×1; neighbours 4 O at 1.94 Å
Cu ×1; neighbours 4 O at 1.92 Å
Cu ×1; neighbours 4 O at 1.94 Å
Cu ×1; neighbours 4 O at 1.91 Å
Cu ×1; neighbours 4 O at 1.94 Å
Cu ×1; neighbours 4 O at 1.92 Å
Cu ×1; neighbours 4 O at 1.93 Å
Cu ×1; neighbours 4 O at 1.93 Å
Cu ×1; neighbours 4 O at 1.82 Å
Bi ×4; neighbours 6 O at 2.07–2.88 Å
Bi ×4; neighbours 5 O at 2.11–2.65 Å
Bi ×4; neighbours 6 O at 2.12–2.73 Å
Bi ×4; neighbours 6 O at 2.10–2.81 Å
Bi ×4; neighbours 6 O at 2.12–2.77 Å
Bi ×4; neighbours 6 O at 2.12–2.75 Å
Bi ×1; neighbours 4 O at 2.17 Å
O ×4; neighbours 1 Cu at 1.96 Å, 2 Bi at 2.19–2.23 Å
O ×4; neighbours 3 Bi at 2.07–2.54 Å
O ×4; neighbours 1 Cu at 1.94 Å, 3 Bi at 2.15–2.77 Å
O ×4; neighbours 4 Bi at 2.12–2.70 Å
O ×4; neighbours 1 Cu at 1.92 Å, 3 Bi at 2.14–2.81 Å
O ×4; neighbours 1 Cu at 1.94 Å, 3 Bi at 2.12–2.73 Å
O ×4; neighbours 1 Cu at 1.91 Å, 3 Bi at 2.15–2.88 Å
O ×4; neighbours 1 Cu at 1.92 Å, 3 Bi at 2.12–2.73 Å
O ×4; neighbours 1 Cu at 1.93 Å, 3 Bi at 2.10–2.67 Å
O ×4; neighbours 1 Cu at 1.94 Å, 3 Bi at 2.11–2.61 Å
O ×4; neighbours 1 Cu at 1.93 Å, 3 Bi at 2.12–2.72 Å
O ×4; neighbours 1 Cu at 1.82 Å, 3 Bi at 2.17–2.75 Å
Volume 1262.3 Å³ per formula unit, formation energy -2084 kcal/mol

### K3Be2H7C3O13
Space group P-1 (No. 2), 112 atoms in the conventional cell
Cell: a = 9.375 Å, b = 9.477 Å, c = 15.982 Å, α = 78.23 °, β = 77.98 °, γ = 64.63 °
K ×2; neighbours 8 O at 2.68–3.23 Å
K ×2; neighbours 8 O at 2.67–3.21 Å
K ×2; neighbours 7 O at 2.62–3.47 Å
K ×2; neighbours 9 O at 2.63–3.41 Å
K ×2; neighbours 9 O at 2.66–3.45 Å
K ×2; neighbours 7 O at 2.70–3.15 Å
Be ×2; neighbours 4 O at 1.61–1.63 Å
Be ×2; neighbours 4 O at 1.61–1.63 Å
Be ×2; neighbours 4 O at 1.60–1.65 Å
Be ×2; neighbours 4 O at 1.61–1.64 Å
H ×2; neighbours 1 O at 0.97 Å
H ×2; neighbours 1 O at 0.97 Å
H ×2; neighbours 1 O at 0.97 Å
H ×2; neighbours 1 O at 0.98 Å
H ×2; neighbours 1 O at 0.97 Å
H ×2; neighbours 1 O at 0.97 Å
H ×2; neighbours 1 O at 0.98 Å
H ×2; neighbours 1 O at 0.98 Å
H ×2; neighbours 1 O at 0.97 Å
H ×2; neighbours 1 O at 0.97 Å
H ×2; neighbours 1 O at 0.97 Å
H ×2; neighbours 1 O at 0.97 Å
H ×2; neighbours 1 O at 0.96 Å
H ×2; neighbours 1 O at 0.98 Å
C ×2; neighbours 3 O at 1.24–1.31 Å
C ×2; neighbours 3 O at 1.25–1.31 Å
C ×2; neighbours 3 O at 1.25–1.31 Å
C ×2; neighbours 3 O at 1.26–1.29 Å
C ×2; neighbours 3 O at 1.24–1.31 Å
C ×2; neighbours 3 O at 1.24–1.31 Å
O ×2; neighbours 4 Be at 1.62 Å
O ×2; neighbours 1 C at 1.30 Å, 1 Be at 1.61 Å, 2 K at 2.74–2.85 Å
O ×2; neighbours 1 C at 1.31 Å, 1 Be at 1.61 Å, 1 K at 2.87 Å
O ×2; neighbours 1 C at 1.24 Å, 3 K at 2.68–3.41 Å
O ×2; neighbours 1 C at 1.29 Å, 1 Be at 1.65 Å
O ×2; neighbours 1 C at 1.31 Å, 1 Be at 1.63 Å
O ×2; neighbours 1 C at 1.25 Å, 2 K at 2.65–2.83 Å
O ×2; neighbours 1 C at 1.31 Å, 1 Be at 1.63 Å
O ×2; neighbours 1 C at 1.29 Å, 1 Be at 1.61 Å, 1 K at 2.72 Å
O ×2; neighbours 1 C at 1.25 Å, 3 K at 2.63–2.77 Å
O ×2; neighbours 1 C at 1.29 Å, 1 Be at 1.61 Å, 2 K at 2.69–3.23 Å
O ×2; neighbours 1 C at 1.29 Å, 1 Be at 1.63 Å, 1 K at 2.79 Å
O ×2; neighbours 1 C at 1.26 Å, 3 K at 2.62–3.15 Å
O ×2; neighbours 1 C at 1.31 Å, 1 Be at 1.60 Å, 2 K at 2.84–2.96 Å
O ×2; neighbours 1 C at 1.31 Å, 1 Be at 1.64 Å, 1 K at 2.97 Å
O ×2; neighbours 1 C at 1.24 Å, 3 K at 2.68–2.85 Å
O ×2; neighbours 1 C at 1.30 Å, 1 Be at 1.63 Å, 1 K at 3.45 Å
O ×2; neighbours 1 C at 1.31 Å, 1 Be at 1.63 Å, 1 K at 2.84 Å
O ×2; neighbours 1 C at 1.24 Å, 3 K at 2.63–2.79 Å
O ×2; neighbours 2 H at 0.97 Å, 3 K at 2.91–2.97 Å
O ×2; neighbours 2 H at 0.97 Å, 3 K at 2.86–2.98 Å
O ×2; neighbours 2 H at 0.97 Å, 3 K at 2.67–3.47 Å
O ×2; neighbours 2 H at 0.98 Å, 3 K at 2.88–3.41 Å
O ×2; neighbours 2 H at 0.97 Å, 2 K at 2.70–3.21 Å
O ×2; neighbours 2 H at 0.97 Å, 3 K at 2.66–3.29 Å
O ×2; neighbours 2 H at 0.96 Å, 2 K at 2.85–3.01 Å
Volume 311.0 Å³ per formula unit, formation energy -1152 kcal/mol

### Pb3La5O
Space group I4/mcm (No. 140), 36 atoms in the conventional cell
Cell: a = 8.682 Å, c = 14.476 Å
La ×16; neighbours 1 O at 2.36 Å, 5 Pb at 3.31–3.60 Å, 6 La at 3.74–3.95 Å
La ×4; neighbours 6 Pb at 3.33–3.62 Å, 8 La at 3.95 Å
Pb ×8; neighbours 8 La at 3.31–3.37 Å, 1 Pb at 3.55 Å
Pb ×4; neighbours 10 La at 3.60–3.62 Å
O ×4; neighbours 4 La at 2.36 Å
Volume 272.8 Å³ per formula unit, formation energy -279 kcal/mol
Same arrangement of atoms: Pb3Ce5O

### Ca2OsH6
Space group Fm-3m (No. 225), 36 atoms in the conventional cell
Cell: a = 7.178 Å
Ca ×8; neighbours 12 H at 2.54 Å
H ×24; neighbours 1 Os at 1.71 Å, 4 Ca at 2.54 Å
Os ×4; neighbours 6 H at 1.71 Å
Volume 92.5 Å³ per formula unit, formation energy -130 kcal/mol
Same arrangement of atoms: Tl2TeCl6, Cs2PdBr6, Cs2MnCl6, Rb2WBr6